## Isostructural Sr2JO4, J = Co, Rh and Ir, I4/mmm (No. 139) (calculated, ±0.03 eV/atom)

Sr2CoO4: a 3.763 Å; c 12.429 Å; volume per formula unit 88.0 Å³; formation energy from the elements -2.296 eV/atom. Sr2RhO4: a 3.865 Å; c 12.578 Å; volume per formula unit 93.9 Å³; formation energy from the elements -2.199 eV/atom. Sr2IrO4: a 3.900 Å; c 12.579 Å; volume per formula unit 95.7 Å³; formation energy from the elements -2.199 eV/atom.

---

## Mixtures of solids and their lowest-energy products at 0 K

SrO + Cr: no products of lower energy found
FeCl2 + 2 Li → Fe + 2 LiCl   -475 ± 10 kJ/mol
ZnBr2 + CdBr2: no products of lower energy found
Pr2O3 + 2 WO3 → Pr2W2O9   -228 ± 20 kJ/mol
BeSe + Re: no products of lower energy found
CsBr + Ru: no products of lower energy found
LuI3 + FeI2: no products of lower energy found
Ce2O3 + 2 Sm → 2 Ce + Sm2O3   -8 ± 13 kJ/mol

---

SrO + CdO: no products of lower energy found
MoTe2 + 4 Li = Mo + 2 Li2Te   -143 ± 6 kcal/mol
2 Bi2S3 + 3 U = 4 Bi + 3 US2   -311 ± 30 kcal/mol
PdCl2 + ErCl3: no products of lower energy found
K2Te + HfTe2: no products of lower energy found
12 AsCl5 + 15 Ti = 7 As + 5 AsCl3 + 15 TiCl3   -1998 ± 18 kcal/mol

---

## Median bond lengths in relaxed crystals

| bond | neighbours | average length, median (Å) | average length, middle 80% (Å) | crystals | example |
| --- | --- | --- | --- | --- | --- |
| Sr(II)–O | 4 | 2.41 | 2.37–2.48 | 5 | Ag2Sr2MgO4 |
| Sr(II)–O | 6 | 2.49 | 2.28–2.61 | 45 | Ag6SrO4 |
| Sr(II)–O | 7 | 2.63 | 2.59–2.68 | 10 | Sr7Al12O25 |
| Sr(II)–O | 8 | 2.64 | 2.56–2.74 | 37 | KSr6ScSi4O16 |
| Sr(II)–O | 9 | 2.67 | 2.56–2.80 | 21 | SrBeNd2O5 |
| Sr(II)–O | 10 | 2.78 | 2.58–2.86 | 6 | Na2SrAl4Si4O16 |
| Sr(II)–O | 12 | 2.90 | 2.70–2.93 | 16 | SrLa2Sc2O7 |

---

## Mixtures of solids and their lowest-energy products at 0 K

SrO + Ni: no products of lower energy found
Re2O7 + 14 Rb -> 2 Re + 7 Rb2O   -10.17 ± 0.5 eV
8 GeBr2 + 4 RuBr3 -> 3 Ru + 7 GeBr4 + RuGe   -6.12 ± 0.8 eV

---

## Isostructural SrJO3, J = Zr, Tc, Ru and Rh, Imma (No. 74) (±0.7 kcal/mol per atom)

| compound | a (Å) | b (Å) | c (Å) | volume per formula unit (Å³) | J–O distance (Å) | energy of formation (kcal/mol) |
| --- | --- | --- | --- | --- | --- | --- |
| SrZrO3 | 5.798 | 8.143 | 5.818 | 68.7 | 2.09 | -422 |
| SrTcO3 | 5.548 | 7.842 | 5.623 | 61.2 | 1.99 | -269 |
| SrRuO3 | 5.495 | 7.777 | 5.592 | 59.7 | 1.98 | -228 |
| SrRhO3 | 5.468 | 7.769 | 5.607 | 59.5 | 1.99 | -205 |